Crystal structure (calculated, ±5 kJ/mol per atom)

CoH11C5NO6
Space group Cc (No. 9), 96 atoms in the conventional cell
Cell: a = 14.070 Å, b = 8.159 Å, c = 8.583 Å, β = 121.61 °
Co ×4 at 0.0006 0.2512 0.0014; neighbours 6 O at 2.08–2.11 Å
H ×4 at 0.1882 0.6380 0.0658; neighbours 1 C at 1.09 Å
H ×4 at 0.6907 0.3367 0.9803; neighbours 1 C at 1.08 Å
H ×4 at 0.1245 0.8059 0.1069; neighbours 1 C at 1.08 Å
H ×4 at 0.2498 0.3479 0.2461; neighbours 1 C at 1.10 Å
H ×4 at 0.0033 0.5687 0.8222; neighbours 1 C at 1.10 Å
H ×4 at 0.0390 0.9528 0.2402; neighbours 1 C at 1.10 Å
H ×4 at 0.8628 0.2538 0.2487; neighbours 1 N at 1.04 Å
H ×4 at 0.8125 0.4290 0.2820; neighbours 1 N at 1.04 Å
H ×4 at 0.8839 0.2613 0.5455; neighbours 1 C at 1.09 Å
H ×4 at 0.2919 0.6020 0.4069; neighbours 1 C at 1.09 Å
H ×4 at 0.7358 0.2875 0.4332; neighbours 1 C at 1.09 Å
C ×4 at 0.1931 0.7690 0.0911; neighbours 3 H at 1.08 Å, 1 N at 1.48 Å
C ×4 at 0.7489 0.7134 0.2484; neighbours 1 H at 1.10 Å, 2 O at 1.25 Å
C ×4 at 0.0332 0.4785 0.7626; neighbours 1 H at 1.10 Å, 2 O at 1.26 Å
C ×4 at 0.9787 0.0247 0.2559; neighbours 1 H at 1.10 Å, 2 O at 1.25 Å
C ×4 at 0.8034 0.2338 0.4245; neighbours 3 H at 1.09 Å, 1 N at 1.48 Å
N ×4 at 0.7998 0.3034 0.2625; neighbours 2 H at 1.04 Å, 2 C at 1.48 Å
O ×4 at 0.6573 0.6402 0.1623; neighbours 1 C at 1.25 Å, 1 Co at 2.10 Å
O ×4 at 0.0506 0.5261 0.6406; neighbours 1 C at 1.26 Å, 1 Co at 2.08 Å
O ×4 at 0.0485 0.3344 0.8229; neighbours 1 C at 1.26 Å, 1 Co at 2.08 Å
O ×4 at 0.4433 0.4682 0.3515; neighbours 1 C at 1.25 Å, 1 Co at 2.10 Å
O ×4 at 0.9486 0.1618 0.1752; neighbours 1 C at 1.27 Å, 1 Co at 2.11 Å
O ×4 at 0.8415 0.6403 0.3388; neighbours 1 C at 1.26 Å, 1 Co at 2.11 Å
Volume 209.8 Å³ per formula unit, formation energy -1634 kJ/mol

* * *

Crystal structures (±0.05 eV/atom)

MgBi8P8O32
Space group P1 (No. 1), 49 atoms in the conventional cell
Cell: a = 5.454 Å, b = 9.632 Å, c = 16.250 Å, α = 87.10 °, β = 88.00 °, γ = 75.97 °
Mg ×1 at 0.4695 0.5176 0.3397; neighbours 3 O at 1.90–1.92 Å
Bi ×1 at 0.5666 0.2284 0.9871; neighbours 6 O at 2.16–2.57 Å
Bi ×1 at 0.3607 0.3404 0.5450; neighbours 6 O at 2.13–2.70 Å
Bi ×1 at 0.2766 0.8575 0.9887; neighbours 7 O at 2.18–2.84 Å
Bi ×1 at 0.9902 0.5372 0.0053; neighbours 6 O at 2.16–2.55 Å
Bi ×1 at 0.5770 0.7006 0.4855; neighbours 5 O at 2.39–2.85 Å
Bi ×1 at 0.5816 0.7416 0.7240; neighbours 5 O at 2.13–2.89 Å
Bi ×1 at 0.4308 0.1882 0.2460; neighbours 6 O at 2.12–2.86 Å
Bi ×1 at 0.9915 0.9969 0.4971; neighbours 7 O at 2.17–2.85 Å
P ×1 at 0.5197 0.4932 0.1328; neighbours 4 O at 1.52–1.58 Å
P ×1 at 0.0381 0.3322 0.3948; neighbours 4 O at 1.50–1.58 Å
P ×1 at 0.4827 0.5262 0.8812; neighbours 4 O at 1.51–1.57 Å
P ×1 at 0.7521 0.8675 0.9001; neighbours 4 O at 1.52–1.56 Å
P ×1 at 0.4038 0.0667 0.6367; neighbours 4 O at 1.51–1.56 Å
P ×1 at 0.5681 0.9591 0.3675; neighbours 4 O at 1.53–1.56 Å
P ×1 at 0.1109 0.6363 0.5974; neighbours 4 O at 1.53–1.55 Å
P ×1 at 0.1276 0.1574 0.0822; neighbours 4 O at 1.52–1.56 Å
O ×1 at 0.6970 0.4616 0.9438; neighbours 1 P at 1.57 Å, 2 Bi at 2.20–2.57 Å
O ×1 at 0.3982 0.0630 0.0651; neighbours 1 P at 1.56 Å, 2 Bi at 2.33–2.62 Å
O ×1 at 0.3507 0.9220 0.4229; neighbours 1 P at 1.56 Å, 2 Bi at 2.25–2.39 Å
O ×1 at 0.0912 0.2461 0.4800; neighbours 1 P at 1.58 Å, 2 Bi at 2.23–2.59 Å
O ×1 at 0.3117 0.4221 0.8954; neighbours 1 P at 1.53 Å, 2 Bi at 2.50–2.55 Å
O ×1 at 0.1083 0.2256 0.3260; neighbours 1 P at 1.53 Å, 1 Bi at 2.12 Å
O ×1 at 0.1262 0.2902 0.0234; neighbours 1 P at 1.56 Å, 2 Bi at 2.32–2.39 Å
O ×1 at 0.9577 0.9493 0.9040; neighbours 1 P at 1.52 Å, 1 Bi at 2.24 Å
O ×1 at 0.1067 0.7591 0.5316; neighbours 1 P at 1.55 Å, 2 Bi at 2.27–2.58 Å
O ×1 at 0.2106 0.4361 0.3914; neighbours 1 P at 1.53 Å, 1 Mg at 1.92 Å, 1 Bi at 2.70 Å
O ×1 at 0.3326 0.6782 0.9051; neighbours 1 P at 1.55 Å, 1 Bi at 2.21 Å
O ×1 at 0.5316 0.9870 0.7118; neighbours 1 P at 1.51 Å, 1 Bi at 2.31 Å
O ×1 at 0.4826 0.9690 0.9014; neighbours 1 P at 1.56 Å, 1 Bi at 2.18 Å
O ×1 at 0.7618 0.4045 0.3919; neighbours 1 P at 1.50 Å, 1 Mg at 1.90 Å
O ×1 at 0.3143 0.6020 0.0873; neighbours 1 P at 1.52 Å, 2 Bi at 2.47–2.84 Å
O ×1 at 0.5388 0.3387 0.1007; neighbours 1 P at 1.58 Å, 2 Bi at 2.16–2.83 Å
O ×1 at 0.4616 0.4803 0.2252; neighbours 1 P at 1.53 Å, 1 Mg at 1.92 Å, 1 Bi at 2.86 Å
O ×1 at 0.7492 0.7742 0.9815; neighbours 1 P at 1.56 Å, 2 Bi at 2.36–2.51 Å
O ×1 at 0.6064 0.1086 0.3806; neighbours 1 P at 1.53 Å, 2 Bi at 2.43–2.85 Å
O ×1 at 0.4931 0.9614 0.2761; neighbours 1 P at 1.55 Å, 1 Bi at 2.16 Å
O ×1 at 0.3897 0.5677 0.6149; neighbours 1 P at 1.53 Å, 3 Bi at 2.56–2.89 Å
O ×1 at 0.8002 0.8426 0.3926; neighbours 1 P at 1.53 Å, 2 Bi at 2.47–2.71 Å
O ×1 at 0.9288 0.0837 0.0552; neighbours 1 P at 1.52 Å, 2 Bi at 2.39–2.76 Å
O ×1 at 0.7933 0.7719 0.8267; neighbours 1 P at 1.52 Å, 1 Bi at 2.13 Å
O ×1 at 0.0087 0.5165 0.5601; neighbours 1 P at 1.55 Å, 2 Bi at 2.25–2.85 Å
O ×1 at 0.2636 0.2256 0.6514; neighbours 1 P at 1.56 Å, 1 Bi at 2.13 Å
O ×1 at 0.5903 0.5335 0.7947; neighbours 1 P at 1.51 Å, 1 Bi at 2.25 Å
O ×1 at 0.2140 0.9855 0.6065; neighbours 1 P at 1.55 Å, 1 Bi at 2.17 Å
O ×1 at 0.7776 0.5295 0.1194; neighbours 1 P at 1.54 Å, 1 Bi at 2.16 Å
O ×1 at 0.0981 0.1918 0.1726; neighbours 1 P at 1.52 Å, 1 Bi at 2.20 Å
O ×1 at 0.9608 0.6929 0.6748; neighbours 1 P at 1.53 Å, 1 Bi at 2.14 Å
O ×1 at 0.5946 0.0827 0.5657; neighbours 1 P at 1.55 Å, 2 Bi at 2.38–2.51 Å
Volume 826.9 Å³ per formula unit, formation energy −1.987 eV/atom

DyRh2Cd
Space group Fm-3m (No. 225), 16 atoms in the conventional cell
Cell: a = 6.539 Å
Dy ×4 at 0.5000 0.5000 0.0000; neighbours 8 Rh at 2.83 Å, 6 Cd at 3.27 Å, 12 Dy at 4.62 Å
Cd ×4 at 0.0000 0.0000 0.5000; neighbours 8 Rh at 2.83 Å, 6 Dy at 3.27 Å
Rh ×8 at 0.2500 0.2500 0.7500; neighbours 4 Cd at 2.83 Å, 4 Dy at 2.83 Å, 6 Rh at 3.27 Å
Volume 69.9 Å³ per formula unit, formation energy −0.605 eV/atom

Ce6Ni20P13
Space group P-6 (No. 174), 39 atoms in the conventional cell
Cell: a = 12.733 Å, c = 3.799 Å
Ce ×3 at 0.8650 0.4814 0.0000; neighbours 8 P at 2.93–3.72 Å, 10 Ni at 2.96–3.15 Å, 4 Ce at 3.80–3.94 Å
Ce ×3 at 0.1479 0.9475 0.5000; neighbours 8 P at 2.89–3.68 Å, 10 Ni at 2.98–3.55 Å, 4 Ce at 3.80–3.97 Å
Ni ×3 at 0.1399 0.5798 0.0000; neighbours 4 P at 2.14–2.36 Å, 7 Ni at 2.46–2.72 Å, 1 Ce at 3.07 Å
Ni ×1 at 0.6667 0.3333 0.5000; neighbours 3 P at 2.29 Å, 6 Ce at 2.96 Å
Ni ×3 at 0.2655 0.7465 0.5000; neighbours 5 P at 2.28–2.63 Å, 9 Ni at 2.60–2.90 Å, 1 Ce at 3.55 Å
Ni ×1 at 0.0000 0.0000 0.0000; neighbours 3 P at 2.28 Å, 6 Ce at 2.98 Å
Ni ×3 at 0.8973 0.2536 0.0000; neighbours 4 P at 2.28–2.32 Å, 4 Ni at 2.71–2.76 Å, 4 Ce at 3.05–3.12 Å
Ni ×3 at 0.0190 0.4242 0.5000; neighbours 4 P at 2.31–2.34 Å, 5 Ni at 2.60–2.71 Å, 3 Ce at 3.07–3.09 Å
Ni ×3 at 0.3100 0.2322 0.5000; neighbours 4 P at 2.28–2.34 Å, 4 Ni at 2.70–2.76 Å, 4 Ce at 3.04–3.15 Å
Ni ×3 at 0.0926 0.7452 0.0000; neighbours 4 P at 2.29–2.34 Å, 5 Ni at 2.46–2.90 Å, 3 Ce at 2.99–3.15 Å
P ×3 at 0.8139 0.2806 0.5000; neighbours 5 Ni at 2.28–2.34 Å, 5 Ce at 2.95–3.66 Å
P ×3 at 0.0601 0.6252 0.5000; neighbours 7 Ni at 2.28–2.36 Å, 3 Ce at 2.93–3.68 Å
P ×3 at 0.1997 0.1459 0.0000; neighbours 5 Ni at 2.28–2.32 Å, 5 Ce at 2.96–3.66 Å
P ×3 at 0.2898 0.8995 0.0000; neighbours 7 Ni at 2.21–2.63 Å, 3 Ce at 2.89–3.72 Å
P ×1 at 0.3333 0.6667 0.0000; neighbours 9 Ni at 2.14–2.50 Å
Volume 533.4 Å³ per formula unit, formation energy −0.974 eV/atom

Sb2N3Cl7O
Space group P1 (No. 1), 52 atoms in the conventional cell
Cell: a = 9.993 Å, b = 11.685 Å, c = 11.936 Å, α = 96.47 °, β = 90.05 °, γ = 90.11 °
Sb ×1 at 0.2697 0.2310 0.1072; neighbours 1 O at 2.01 Å, 2 Cl at 2.34 Å
Sb ×1 at 0.6969 0.0696 0.8839; neighbours 1 O at 1.88 Å, 4 Cl at 2.28–2.37 Å
Sb ×1 at 0.7749 0.2683 0.3618; neighbours 1 O at 2.00 Å, 2 Cl at 2.34 Å
Sb ×1 at 0.2057 0.4292 0.6044; neighbours 1 O at 1.89 Å, 4 Cl at 2.28–2.37 Å
Sb ×1 at 0.7446 0.7724 0.8804; neighbours 1 O at 2.00 Å, 2 Cl at 2.33 Å
Sb ×1 at 0.2942 0.9324 0.1011; neighbours 1 O at 1.89 Å, 4 Cl at 2.28–2.37 Å
Sb ×1 at 0.2393 0.7275 0.6134; neighbours 1 O at 2.01 Å, 2 Cl at 2.34 Å
Sb ×1 at 0.8181 0.5654 0.3799; neighbours 1 O at 1.89 Å, 4 Cl at 2.27–2.37 Å
N ×1 at 0.8965 0.9979 0.1599; neighbours 1 Cl at 1.62 Å
N ×1 at 0.5173 0.5031 0.4968
N ×1 at 0.0146 0.5094 0.9987
N ×1 at 0.4763 0.0257 0.5070; neighbours 1 N at 1.10 Å
N ×1 at 0.0327 0.0325 0.4912; neighbours 1 N at 1.10 Å
N ×1 at 0.9939 0.9467 0.5032; neighbours 1 N at 1.10 Å
N ×1 at 0.5154 0.4664 0.9999; neighbours 1 N at 1.10 Å
N ×1 at 0.5068 0.5507 0.9681; neighbours 1 N at 1.10 Å
N ×1 at 0.2487 0.9723 0.6871; neighbours 1 Cl at 1.59 Å
N ×1 at 0.5496 0.9732 0.4557; neighbours 1 N at 1.10 Å
N ×1 at 0.7711 0.5211 0.8099; neighbours 1 Cl at 1.60 Å
N ×1 at 0.2707 0.4790 0.1764; neighbours 1 Cl at 1.60 Å
Cl ×1 at 0.0409 0.2471 0.1485; neighbours 1 Sb at 2.34 Å
Cl ×1 at 0.8706 0.1959 0.8760; neighbours 1 Sb at 2.29 Å
Cl ×1 at 0.5417 0.2693 0.3358; neighbours 1 Sb at 2.35 Å
Cl ×1 at 0.3768 0.3040 0.6256; neighbours 1 Sb at 2.28 Å
Cl ×1 at 0.9748 0.7877 0.8457; neighbours 1 Sb at 2.35 Å
Cl ×1 at 0.1304 0.8012 0.1240; neighbours 1 Sb at 2.28 Å
Cl ×1 at 0.4696 0.7325 0.6553; neighbours 1 Sb at 2.35 Å
Cl ×1 at 0.6559 0.7012 0.3668; neighbours 1 Sb at 2.29 Å
Cl ×1 at 0.2439 0.2969 0.9308; neighbours 1 Sb at 2.34 Å
Cl ×1 at 0.6298 0.1616 0.0604; neighbours 1 Sb at 2.35 Å
Cl ×1 at 0.7588 0.1958 0.5362; neighbours 1 Sb at 2.34 Å
Cl ×1 at 0.1538 0.3372 0.4247; neighbours 1 Sb at 2.35 Å
Cl ×1 at 0.7744 0.7139 0.0593; neighbours 1 Sb at 2.33 Å
Cl ×1 at 0.3494 0.8410 0.9220; neighbours 1 Sb at 2.35 Å
Cl ×1 at 0.2709 0.7918 0.4366; neighbours 1 Sb at 2.34 Å
Cl ×1 at 0.8767 0.6503 0.5611; neighbours 1 Sb at 2.35 Å
Cl ×1 at 0.2466 0.0377 0.2780; neighbours 1 Sb at 2.37 Å
Cl ×1 at 0.7571 0.9682 0.7083; neighbours 1 Sb at 2.37 Å
Cl ×1 at 0.7539 0.4671 0.2034; neighbours 1 Sb at 2.37 Å
Cl ×1 at 0.2509 0.5361 0.7812; neighbours 1 Sb at 2.37 Å
Cl ×1 at 0.3737 0.5567 0.2541; neighbours 1 N at 1.60 Å
Cl ×1 at 0.6740 0.4396 0.7296; neighbours 1 N at 1.60 Å
Cl ×1 at 0.8088 0.9649 0.2655; neighbours 1 N at 1.62 Å
Cl ×1 at 0.1455 0.0512 0.7626; neighbours 1 N at 1.59 Å
Cl ×1 at 0.5023 0.1246 0.8057; neighbours 1 Sb at 2.28 Å
Cl ×1 at 0.0100 0.3660 0.6743; neighbours 1 Sb at 2.28 Å
Cl ×1 at 0.4956 0.8789 0.1694; neighbours 1 Sb at 2.29 Å
Cl ×1 at 0.0177 0.6144 0.3077; neighbours 1 Sb at 2.27 Å
O ×1 at 0.2643 0.0682 0.0321; neighbours 2 Sb at 1.89–2.01 Å
O ×1 at 0.7179 0.9336 0.9531; neighbours 2 Sb at 1.88–2.00 Å
O ×1 at 0.7941 0.4258 0.4441; neighbours 2 Sb at 1.89–2.00 Å
O ×1 at 0.2321 0.5656 0.5358; neighbours 2 Sb at 1.89–2.01 Å
Volume 346.2 Å³ per formula unit, formation energy −0.229 eV/atom